Relaxed crystal structures (computed, from a machine-learned potential, ±0.05 eV per atom)

### Mg6CrCu
Space group Amm2 (No. 38), 16 atoms in the conventional cell
Cell: a = 4.686 Å, b = 6.996 Å, c = 9.519 Å
Mg ×4 at 0.0000 0.2624 0.1303; neighbours 2 Cu at 2.86–3.05 Å, 2 Cr at 2.88 Å, 9 Mg at 2.91–3.41 Å
Mg ×2 at 0.0000 0.5000 0.8798; neighbours 10 Mg at 2.91–3.30 Å, 2 Cr at 3.18 Å
Mg ×4 at 0.5000 0.2172 0.8718; neighbours 2 Cu at 2.79 Å, 9 Mg at 2.94–3.41 Å, 2 Cr at 2.95–2.98 Å
Mg ×2 at 0.5000 0.5000 0.6362; neighbours 10 Mg at 2.94–3.30 Å
Cr ×2 at 0.5000 0.5000 0.1062; neighbours 10 Mg at 2.88–3.18 Å
Cu ×2 at 0.0000 0.5000 0.3747; neighbours 8 Mg at 2.79–3.05 Å
Volume 156.0 Å³ per formula unit, formation energy 1.15 eV per formula unit

---

### Mg14CrCu
Space group Amm2 (No. 38), 32 atoms in the conventional cell
Cell: a = 9.976 Å, b = 6.283 Å, c = 10.788 Å
Mg ×2 at 0.5000 0.5000 0.8343; neighbours 12 Mg at 3.10–3.20 Å
Mg ×2 at 0.5000 0.0000 0.8355; neighbours 12 Mg at 3.09–3.22 Å
Mg ×4 at 0.0000 0.2476 0.5908; neighbours 8 Mg at 3.01–3.17 Å, 2 Cu at 3.03–3.21 Å, 2 Cr at 3.04–3.20 Å
Mg ×4 at 0.5000 0.2508 0.5820; neighbours 12 Mg at 3.09–3.24 Å
Mg ×8 at 0.2317 0.2465 0.4122; neighbours 1 Cu at 2.92 Å, 1 Cr at 2.93 Å, 10 Mg at 3.01–3.24 Å
Mg ×4 at 0.2431 0.5000 0.6683; neighbours 1 Cu at 2.99 Å, 11 Mg at 3.02–3.19 Å
Mg ×4 at 0.2485 0.0000 0.6683; neighbours 11 Mg at 3.04–3.17 Å, 1 Cr at 3.05 Å
Cr ×2 at 0.0000 0.0000 0.8328; neighbours 10 Mg at 2.93–3.20 Å, 2 Cu at 3.14 Å
Cu ×2 at 0.0000 0.5000 0.8301; neighbours 10 Mg at 2.92–3.21 Å, 2 Cr at 3.14 Å
Volume 338.1 Å³ per formula unit, formation energy 1.31 eV per formula unit